Crystal structures (calculated, from a machine-learned potential, ±0.9 kcal/mol per atom)

### UMo2O11
Space group C2/c (No. 15), 56 atoms in the conventional cell
Cell: a = 13.273 Å, b = 6.763 Å, c = 11.222 Å, β = 125.19 °
U ×4; neighbours 7 O at 1.77–2.44 Å
Mo ×8; neighbours 6 O at 1.68–2.65 Å
O ×8; neighbours 1 U at 1.77 Å
O ×8; neighbours 2 Mo at 1.88–2.16 Å, 1 U at 2.36 Å
O ×4; neighbours 2 Mo at 1.97 Å, 1 U at 2.44 Å
O ×8; neighbours 1 Mo at 2.65 Å
O ×8; neighbours 1 Mo at 1.68 Å
O ×8; neighbours 1 Mo at 1.74 Å, 1 U at 2.41 Å
Volume 205.8 Å³ per formula unit, formation energy -538 kcal/mol

### UMo2O8
Space group P-3 (No. 147), 99 atoms in the conventional cell
Cell: a = 17.178 Å, c = 6.132 Å
U ×6; neighbours 9 O at 2.34–2.45 Å
U ×2; neighbours 6 O at 2.23 Å
U ×1; neighbours 6 O at 2.24 Å
Mo ×6; neighbours 4 O at 1.74–1.80 Å
Mo ×6; neighbours 4 O at 1.74–1.79 Å
Mo ×6; neighbours 4 O at 1.74–1.79 Å
O ×6; neighbours 1 Mo at 1.75 Å, 1 U at 2.38 Å
O ×6; neighbours 1 Mo at 1.74 Å, 1 U at 2.45 Å
O ×6; neighbours 1 Mo at 1.76 Å, 1 U at 2.34 Å
O ×6; neighbours 1 Mo at 1.77 Å, 1 U at 2.36 Å
O ×6; neighbours 1 Mo at 1.74 Å, 1 U at 2.45 Å
O ×6; neighbours 1 Mo at 1.79 Å, 1 U at 2.24 Å
O ×6; neighbours 1 Mo at 1.74 Å, 1 U at 2.45 Å
O ×6; neighbours 1 Mo at 1.76 Å, 1 U at 2.36 Å
O ×6; neighbours 1 Mo at 1.76 Å, 1 U at 2.34 Å
O ×6; neighbours 1 Mo at 1.79 Å, 1 U at 2.24 Å
O ×6; neighbours 1 Mo at 1.80 Å, 1 U at 2.23 Å
O ×6; neighbours 1 Mo at 1.76 Å, 1 U at 2.38 Å
Volume 174.1 Å³ per formula unit, formation energy -620 kcal/mol
Same arrangement of atoms: ThMo2O8

### U2MoO8
Space group P1 (No. 1), 44 atoms in the conventional cell
Cell: a = 4.119 Å, b = 6.715 Å, c = 23.217 Å, α = 89.92 °, β = 89.89 °, γ = 89.86 °
U ×1; neighbours 7 O at 2.06–2.46 Å
U ×1; neighbours 7 O at 2.06–2.68 Å
U ×1; neighbours 7 O at 2.06–2.68 Å
U ×1; neighbours 7 O at 2.06–2.46 Å
U ×1; neighbours 7 O at 2.06–2.68 Å
U ×1; neighbours 7 O at 2.06–2.46 Å
U ×1; neighbours 7 O at 2.06–2.68 Å
U ×1; neighbours 7 O at 2.06–2.46 Å
Mo ×1; neighbours 6 O at 1.71–2.41 Å
Mo ×1; neighbours 6 O at 1.71–2.41 Å
Mo ×1; neighbours 6 O at 1.71–2.41 Å
Mo ×1; neighbours 6 O at 1.71–2.41 Å
O ×1; neighbours 3 U at 2.18 Å
O ×1; neighbours 1 Mo at 1.76 Å, 1 U at 2.33 Å
O ×1; neighbours 1 Mo at 1.76 Å, 1 U at 2.33 Å
O ×1; neighbours 2 Mo at 1.71–2.41 Å
O ×1; neighbours 3 U at 2.13–2.68 Å
O ×1; neighbours 3 U at 2.18 Å
O ×1; neighbours 3 U at 2.18 Å
O ×1; neighbours 2 U at 2.06 Å
O ×1; neighbours 1 Mo at 1.87 Å, 2 U at 2.28–2.46 Å
O ×1; neighbours 2 U at 2.06 Å
O ×1; neighbours 2 Mo at 1.71–2.41 Å
O ×1; neighbours 2 Mo at 1.89–2.19 Å, 1 U at 2.34 Å
O ×1; neighbours 2 Mo at 1.89–2.20 Å, 1 U at 2.33 Å
O ×1; neighbours 3 U at 2.13–2.68 Å
O ×1; neighbours 2 U at 2.06 Å
O ×1; neighbours 2 U at 2.06 Å
O ×1; neighbours 2 U at 2.06 Å
O ×1; neighbours 3 U at 2.13–2.68 Å
O ×1; neighbours 1 Mo at 1.87 Å, 2 U at 2.28–2.46 Å
O ×1; neighbours 1 Mo at 1.76 Å, 1 U at 2.33 Å
O ×1; neighbours 2 U at 2.06 Å
O ×1; neighbours 2 Mo at 1.71–2.41 Å
O ×1; neighbours 3 U at 2.18 Å
O ×1; neighbours 2 U at 2.06 Å
O ×1; neighbours 3 U at 2.13–2.68 Å
O ×1; neighbours 2 Mo at 1.89–2.20 Å, 1 U at 2.33 Å
O ×1; neighbours 1 Mo at 1.76 Å, 1 U at 2.33 Å
O ×1; neighbours 1 Mo at 1.87 Å, 2 U at 2.28–2.46 Å
O ×1; neighbours 2 Mo at 1.71–2.41 Å
O ×1; neighbours 2 Mo at 1.89–2.19 Å, 1 U at 2.34 Å
O ×1; neighbours 1 Mo at 1.88 Å, 2 U at 2.28–2.46 Å
O ×1; neighbours 2 U at 2.06 Å
Volume 160.5 Å³ per formula unit, formation energy -748 kcal/mol

### UMo2O12
Space group Pca2_1 (No. 29), 60 atoms in the conventional cell
Cell: a = 12.434 Å, b = 6.642 Å, c = 11.451 Å
U ×4; neighbours 7 O at 1.76–2.44 Å
Mo ×4; neighbours 5 O at 1.67–2.10 Å
Mo ×4; neighbours 5 O at 1.67–2.11 Å
O ×4; neighbours 1 U at 1.76 Å
O ×4; neighbours 1 U at 1.77 Å
O ×4; neighbours 1 Mo at 1.67 Å
O ×4; neighbours 1 O at 1.26 Å
O ×4; neighbours 1 O at 1.28 Å
O ×4; neighbours 1 Mo at 1.67 Å
O ×4; neighbours 1 Mo at 1.75 Å, 1 U at 2.39 Å
O ×4; neighbours 2 Mo at 1.90–2.11 Å, 1 U at 2.37 Å
O ×4; neighbours 2 Mo at 1.91–2.10 Å, 1 U at 2.36 Å
O ×4; neighbours 2 Mo at 1.96 Å, 1 U at 2.44 Å
O ×4; neighbours 1 Mo at 1.75 Å, 1 U at 2.37 Å
O ×4; neighbours 2 O at 1.26–1.28 Å
Volume 236.4 Å³ per formula unit, formation energy -621 kcal/mol